Crystal structure (computed, ±0.03 eV/atom)

NaLiTi3O7
Space group Cmce (No. 64), 192 atoms in the conventional cell
Cell: a = 16.405 Å, b = 11.172 Å, c = 11.394 Å
Na ×8 at 0.5000 0.3790 0.1243
Na ×8 at 0.5000 0.8789 0.8733
Li ×16 at 0.3165 0.7500 0.8750
Ti ×8 at 0.2500 0.5000 0.0000
Ti ×16 at 0.3911 0.8772 0.6250
Ti ×16 at 0.6088 0.3773 0.3751
Ti ×8 at 0.2500 0.5001 0.7500
O ×16 at 0.2640 0.6163 0.1250
O ×16 at 0.3682 0.4999 0.7499
O ×16 at 0.6061 0.2500 0.2630
O ×16 at 0.7360 0.3837 0.3750
O ×8 at 0.6319 0.5000 0.5000
O ×16 at 0.3939 0.2500 0.9870
O ×8 at 0.5000 0.0830 0.3748
O ×8 at 0.1318 0.5000 0.5000
O ×8 at 0.5000 0.0828 0.8750
Volume 130.5 Å³ per formula unit, formation energy -3.051 eV/atom

Crystal structures (±5 kJ/mol per atom)

### NaLi15V16O48
Space group C2 (No. 5), 160 atoms in the conventional cell
Cell: a = 18.025 Å, b = 8.381 Å, c = 12.488 Å, β = 98.75 °
Na ×2 at 0.5000 0.6049 0.5000; neighbours 6 O at 2.23–2.62 Å
Li ×4 at 0.3765 0.3872 0.6233; neighbours 6 O at 2.00–2.29 Å
Li ×4 at 0.3758 0.0267 0.6233; neighbours 4 O at 2.01–2.14 Å
Li ×2 at 0.0000 0.7292 0.5000; neighbours 6 O at 2.00–2.30 Å
Li ×4 at 0.1243 0.0262 0.8765; neighbours 4 O at 2.01–2.13 Å
Li ×4 at 0.1255 0.3884 0.8778; neighbours 6 O at 1.99–2.35 Å
Li ×4 at 0.2502 0.2352 0.7481; neighbours 6 O at 1.99–2.33 Å
Li ×4 at 0.2544 0.5990 0.7500; neighbours 4 O at 2.00–2.11 Å
Li ×2 at 0.5000 0.0968 0.0000; neighbours 4 O at 2.01–2.12 Å
Li ×2 at 0.5000 0.7351 0.0000; neighbours 6 O at 2.00–2.25 Å
V ×4 at 0.3579 0.4032 0.3520; neighbours 4 O at 1.63–1.82 Å
V ×4 at 0.3862 0.9132 0.3928; neighbours 4 O at 1.63–1.80 Å
V ×4 at 0.4858 0.7227 0.7318; neighbours 4 O at 1.63–1.82 Å
V ×4 at 0.0161 0.7159 0.7728; neighbours 4 O at 1.63–1.82 Å
V ×4 at 0.2344 0.2156 0.4780; neighbours 4 O at 1.63–1.82 Å
V ×4 at 0.1097 0.9057 0.1035; neighbours 4 O at 1.63–1.82 Å
V ×4 at 0.1404 0.4091 0.1454; neighbours 4 O at 1.63–1.82 Å
V ×4 at 0.2359 0.7160 0.9799; neighbours 4 O at 1.63–1.82 Å
O ×4 at 0.2757 0.2816 0.3631; neighbours 2 V at 1.80–1.82 Å, 1 Li at 2.10 Å
O ×4 at 0.3308 0.5859 0.3213; neighbours 1 V at 1.63 Å, 1 Li at 2.02 Å
O ×4 at 0.3462 0.8411 0.5072; neighbours 2 V at 1.80–1.82 Å, 1 Li at 2.14 Å
O ×4 at 0.4158 0.0908 0.4304; neighbours 1 V at 1.63 Å, 1 Li at 2.00 Å
O ×4 at 0.4175 0.4068 0.4664; neighbours 1 V at 1.65 Å, 2 Li at 2.10–2.20 Å, 1 Na at 2.23 Å
O ×4 at 0.4686 0.8000 0.3746; neighbours 2 V at 1.79–1.80 Å, 1 Na at 2.28 Å
O ×4 at 0.0462 0.6993 0.3395; neighbours 1 V at 1.66 Å, 3 Li at 2.02–2.30 Å
O ×4 at 0.4040 0.8459 0.7425; neighbours 2 V at 1.79–1.82 Å, 1 Li at 2.13 Å
O ×4 at 0.4567 0.5472 0.6870; neighbours 1 V at 1.63 Å, 1 Li at 2.04 Å, 1 Na at 2.62 Å
O ×4 at 0.2019 0.6990 0.4114; neighbours 1 V at 1.66 Å, 3 Li at 2.01–2.31 Å
O ×4 at 0.0469 0.5384 0.8094; neighbours 1 V at 1.63 Å, 1 Li at 1.99 Å
O ×4 at 0.2043 0.0378 0.4416; neighbours 1 V at 1.63 Å, 1 Li at 2.00 Å
O ×4 at 0.0468 0.1999 0.8447; neighbours 1 V at 1.66 Å, 3 Li at 2.01–2.25 Å
O ×4 at 0.0959 0.8438 0.7601; neighbours 2 V at 1.80–1.82 Å, 1 Li at 2.12 Å
O ×4 at 0.1772 0.4280 0.7180; neighbours 1 V at 1.66 Å, 3 Li at 2.00–2.35 Å
O ×4 at 0.0774 0.4242 0.0340; neighbours 1 V at 1.66 Å, 3 Li at 2.01–2.27 Å
O ×4 at 0.0793 0.0836 0.0675; neighbours 1 V at 1.63 Å, 1 Li at 2.00 Å
O ×4 at 0.1555 0.8428 0.9924; neighbours 2 V at 1.80–1.82 Å, 1 Li at 2.13 Å
O ×4 at 0.2012 0.2005 0.9085; neighbours 1 V at 1.66 Å, 3 Li at 2.01–2.33 Å
O ×4 at 0.2054 0.5377 0.9453; neighbours 1 V at 1.63 Å, 1 Li at 2.00 Å
O ×4 at 0.2804 0.7792 0.8673; neighbours 2 V at 1.80–1.82 Å, 1 Li at 2.11 Å
O ×4 at 0.3300 0.4226 0.7825; neighbours 1 V at 1.66 Å, 3 Li at 2.01–2.29 Å
O ×4 at 0.1714 0.5869 0.1807; neighbours 1 V at 1.63 Å, 1 Li at 1.99 Å
O ×4 at 0.4711 0.2797 0.8843; neighbours 2 V at 1.80–1.82 Å, 1 Li at 2.12 Å
Volume 932.3 Å³ per formula unit, formation energy -18751 kJ/mol

### Na3LiV4O12
Space group C2 (No. 5), 40 atoms in the conventional cell
Cell: a = 10.351 Å, b = 9.150 Å, c = 5.843 Å, β = 109.66 °
Na ×2 at 0.0000 0.7055 0.0000; neighbours 6 O at 2.33–2.55 Å
Na ×2 at 0.0000 0.2901 0.5000; neighbours 6 O at 2.36–2.53 Å
Na ×2 at 0.0000 0.9173 0.5000; neighbours 6 O at 2.27–2.36 Å
Li ×2 at 0.0000 0.0929 0.0000; neighbours 6 O at 2.13–2.30 Å
V ×4 at 0.7919 0.4070 0.0076; neighbours 4 O at 1.64–1.80 Å
V ×4 at 0.2118 0.5909 0.5021; neighbours 4 O at 1.63–1.81 Å
O ×4 at 0.8497 0.4953 0.7839; neighbours 2 V at 1.80 Å, 1 Na at 2.53 Å
O ×4 at 0.1393 0.5048 0.7094; neighbours 2 V at 1.80 Å, 1 Na at 2.50 Å
O ×4 at 0.8567 0.2415 0.0626; neighbours 1 V at 1.64 Å, 1 Li at 2.13 Å, 1 Na at 2.53 Å
O ×4 at 0.1511 0.7563 0.4371; neighbours 1 V at 1.63 Å, 2 Na at 2.27–2.55 Å
O ×4 at 0.6228 0.4015 0.9203; neighbours 1 V at 1.65 Å, 1 Li at 2.30 Å, 2 Na at 2.33–2.36 Å
O ×4 at 0.3811 0.5999 0.6173; neighbours 1 V at 1.66 Å, 1 Li at 2.16 Å, 2 Na at 2.31–2.36 Å
Volume 260.6 Å³ per formula unit, formation energy -4649 kJ/mol

### Na5LiV6O18
Space group P1 (No. 1), 60 atoms in the conventional cell
Cell: a = 7.891 Å, b = 10.137 Å, c = 10.900 Å, α = 91.11 °, β = 102.14 °, γ = 110.73 °
Na ×1 at 0.0542 0.9423 0.1374; neighbours 6 O at 2.27–2.38 Å
Na ×1 at 0.1542 0.8464 0.4431; neighbours 6 O at 2.35–2.59 Å
Na ×1 at 0.1837 0.8239 0.8886; neighbours 6 O at 2.36–2.55 Å
Na ×1 at 0.3894 0.6141 0.4703; neighbours 6 O at 2.27–2.37 Å
Na ×1 at 0.5159 0.4899 0.2202; neighbours 6 O at 2.35–2.55 Å
Na ×1 at 0.6107 0.3870 0.5260; neighbours 6 O at 2.32–2.40 Å
Na ×1 at 0.4861 0.5187 0.7815; neighbours 6 O at 2.33–2.56 Å
Na ×1 at 0.8159 0.1786 0.1129; neighbours 6 O at 2.34–2.58 Å
Na ×1 at 0.7232 0.2769 0.8093; neighbours 6 O at 2.27–2.38 Å
Na ×1 at 0.8422 0.1446 0.5579; neighbours 6 O at 2.35–2.54 Å
Li ×1 at 0.2819 0.7196 0.1869; neighbours 6 O at 2.13–2.24 Å
Li ×1 at 0.9463 0.0521 0.8577; neighbours 6 O at 2.09–2.33 Å
V ×1 at 0.7392 0.8405 0.3550; neighbours 4 O at 1.63–1.81 Å
V ×1 at 0.8289 0.5987 0.0185; neighbours 4 O at 1.63–1.80 Å
V ×1 at 0.4882 0.9311 0.6894; neighbours 4 O at 1.64–1.81 Å
V ×1 at 0.8497 0.7417 0.6495; neighbours 4 O at 1.64–1.80 Å
V ×1 at 0.5926 0.8251 0.9739; neighbours 4 O at 1.64–1.80 Å
V ×1 at 0.9278 0.4955 0.3036; neighbours 4 O at 1.64–1.80 Å
V ×1 at 0.4022 0.1755 0.0258; neighbours 4 O at 1.63–1.81 Å
V ×1 at 0.0736 0.5088 0.6917; neighbours 4 O at 1.63–1.81 Å
V ×1 at 0.1494 0.2637 0.3560; neighbours 4 O at 1.63–1.81 Å
V ×1 at 0.1821 0.4043 0.9824; neighbours 4 O at 1.64–1.80 Å
V ×1 at 0.5108 0.0615 0.3126; neighbours 4 O at 1.64–1.80 Å
V ×1 at 0.2526 0.1572 0.6475; neighbours 4 O at 1.64–1.80 Å
O ×1 at 0.7873 0.9664 0.0058; neighbours 1 V at 1.65 Å, 1 Li at 2.25 Å, 2 Na at 2.34–2.38 Å
O ×1 at 0.8765 0.8235 0.2675; neighbours 1 V at 1.63 Å, 2 Na at 2.27–2.53 Å
O ×1 at 0.8630 0.8425 0.5149; neighbours 2 V at 1.80 Å, 1 Na at 2.57 Å
O ×1 at 0.8839 0.8458 0.7768; neighbours 1 V at 1.64 Å, 1 Li at 2.10 Å, 1 Na at 2.51 Å
O ×1 at 0.4567 0.8331 0.0668; neighbours 1 V at 1.64 Å, 1 Li at 2.15 Å, 1 Na at 2.55 Å
O ×1 at 0.3132 0.9230 0.2821; neighbours 1 V at 1.65 Å, 1 Li at 2.20 Å, 2 Na at 2.35–2.38 Å
O ×1 at 0.2991 0.9955 0.6604; neighbours 2 V at 1.80 Å, 1 Na at 2.59 Å
O ×1 at 0.4615 0.8389 0.5572; neighbours 1 V at 1.64 Å, 2 Na at 2.28–2.51 Å
O ×1 at 0.5359 0.7078 0.3118; neighbours 1 V at 1.65 Å, 1 Li at 2.22 Å, 2 Na at 2.31–2.35 Å
O ×1 at 0.4603 0.8179 0.8156; neighbours 2 V at 1.80 Å, 1 Na at 2.50 Å
O ×1 at 0.7986 0.4853 0.1440; neighbours 2 V at 1.80 Å, 1 Na at 2.55 Å
O ×1 at 0.7934 0.5139 0.3934; neighbours 1 V at 1.64 Å, 2 Na at 2.34–2.51 Å
O ×1 at 0.6457 0.6104 0.6266; neighbours 1 V at 1.65 Å, 3 Na at 2.33–2.40 Å
O ×1 at 0.0376 0.7261 0.0507; neighbours 1 V at 1.65 Å, 1 Li at 2.19 Å, 2 Na at 2.32–2.36 Å
O ×1 at 0.9626 0.3300 0.3245; neighbours 2 V at 1.80 Å, 1 Na at 2.55 Å
O ×1 at 0.6410 0.6645 0.9892; neighbours 2 V at 1.80 Å, 1 Na at 2.50 Å
O ×1 at 0.8012 0.5058 0.8866; neighbours 1 V at 1.63 Å, 2 Na at 2.27–2.56 Å
O ×1 at 0.8776 0.3690 0.6504; neighbours 1 V at 1.65 Å, 3 Na at 2.32–2.37 Å
O ×1 at 0.1266 0.6329 0.3356; neighbours 1 V at 1.65 Å, 1 Li at 2.24 Å, 2 Na at 2.35 Å
O ×1 at 0.2107 0.5078 0.1088; neighbours 1 V at 1.64 Å, 1 Li at 2.13 Å, 1 Na at 2.53 Å
O ×1 at 0.0361 0.6747 0.6785; neighbours 2 V at 1.80 Å, 1 Na at 2.53 Å
O ×1 at 0.3756 0.3448 0.0138; neighbours 2 V at 1.80 Å, 1 Na at 2.47 Å
O ×1 at 0.9821 0.2684 0.9582; neighbours 1 V at 1.65 Å, 1 Li at 2.33 Å, 2 Na at 2.35 Å
O ×1 at 0.3551 0.3932 0.3780; neighbours 1 V at 1.65 Å, 3 Na at 2.32–2.37 Å
O ×1 at 0.2119 0.4992 0.6024; neighbours 1 V at 1.63 Å, 2 Na at 2.27–2.54 Å
O ×1 at 0.1998 0.5073 0.8495; neighbours 2 V at 1.80 Å, 1 Na at 2.49 Å
O ×1 at 0.5226 0.1724 0.1850; neighbours 2 V at 1.80 Å, 1 Na at 2.58 Å
O ×1 at 0.4477 0.2976 0.6877; neighbours 1 V at 1.65 Å, 3 Na at 2.34–2.40 Å
O ×1 at 0.5316 0.1529 0.4444; neighbours 1 V at 1.64 Å, 2 Na at 2.33–2.53 Å
O ×1 at 0.7101 0.0086 0.3395; neighbours 2 V at 1.80 Å, 1 Na at 2.54 Å
O ×1 at 0.6970 0.0583 0.7228; neighbours 1 V at 1.65 Å, 1 Li at 2.22 Å, 2 Na at 2.31–2.35 Å
O ×1 at 0.5408 0.1598 0.9389; neighbours 1 V at 1.63 Å, 2 Na at 2.28–2.51 Å
O ×1 at 0.1170 0.1625 0.2282; neighbours 1 V at 1.63 Å, 2 Na at 2.27–2.51 Å
O ×1 at 0.1292 0.1592 0.4888; neighbours 2 V at 1.80 Å, 1 Na at 2.49 Å
O ×1 at 0.1110 0.1607 0.7372; neighbours 1 V at 1.64 Å, 1 Li at 2.09 Å, 1 Na at 2.52 Å
O ×1 at 0.1993 0.0426 0.9807; neighbours 1 V at 1.65 Å, 1 Li at 2.19 Å, 2 Na at 2.31–2.37 Å
Volume 396.5 Å³ per formula unit, formation energy -6969 kJ/mol

### NaLiZrWO6
Space group F-43m (No. 216), 40 atoms in the conventional cell
Cell: a = 7.924 Å
Na ×4 at 0.0000 0.0000 0.0000; neighbours 12 O at 2.80 Å
Li ×4 at 0.0000 0.0000 0.5000
Zr ×4 at 0.7500 0.2500 0.2500; neighbours 6 O at 2.06 Å
W ×4 at 0.7500 0.2500 0.7500; neighbours 6 O at 1.90 Å
O ×24 at 0.0100 0.7500 0.7500; neighbours 1 W at 1.90 Å, 1 Zr at 2.06 Å, 2 Na at 2.80 Å
Volume 124.4 Å³ per formula unit, formation energy -2531 kJ/mol

### NaLi2Pb
Space group Fm-3m (No. 225), 16 atoms in the conventional cell
Cell: a = 6.914 Å
Na ×4 at 0.5000 0.5000 0.0000; neighbours 8 Li at 2.99 Å, 6 Pb at 3.46 Å
Li ×8 at 0.2500 0.2500 0.7500; neighbours 4 Na at 2.99 Å, 4 Pb at 2.99 Å
Pb ×4 at 0.5000 0.0000 0.0000; neighbours 8 Li at 2.99 Å, 6 Na at 3.46 Å
Volume 82.6 Å³ per formula unit, formation energy -118 kJ/mol

### NaLiS
Space group P4/nmm (No. 129), 6 atoms in the conventional cell, origin choice 2
Cell: a = 3.992 Å, c = 6.464 Å
Na ×2 at 0.2500 0.2500 0.6491; neighbours 5 S at 2.79–2.95 Å
Li ×2 at 0.2500 0.7500 0.0000; neighbours 4 S at 2.44 Å
S ×2 at 0.2500 0.2500 0.2172; neighbours 4 Li at 2.44 Å, 5 Na at 2.79–2.95 Å
Volume 51.5 Å³ per formula unit, formation energy -412 kJ/mol